Relaxed crystal structures (calculated, ±0.05 eV/atom)

### LiIrZn2
Space group Fm-3m (No. 225), 16 atoms in the conventional cell
Cell: a = 5.994 Å
Li ×4 at 0.5000 0.5000 0.5000; neighbours 8 Zn at 2.60 Å, 6 Ir at 3.00 Å
Zn ×8 at 0.7500 0.2500 0.2500; neighbours 4 Ir at 2.60 Å, 4 Li at 2.60 Å, 6 Zn at 3.00 Å
Ir ×4 at 0.0000 0.0000 0.0000; neighbours 8 Zn at 2.60 Å, 6 Li at 3.00 Å
Volume 53.8 Å³ per formula unit, formation energy -0.298 eV/atom
Same arrangement of atoms: ScMoTc2, LiPd2Al, YbPd2Hg, Nb2CrTc

---

### CrN3O4
Space group P-1 (No. 2), 64 atoms in the conventional cell
Cell: a = 7.645 Å, b = 7.732 Å, c = 17.580 Å, α = 91.67 °, β = 101.42 °, γ = 106.66 °
Cr ×2 at 0.1958 0.2237 0.8672; neighbours 3 N at 1.56–2.54 Å, 4 O at 1.83–1.94 Å
Cr ×2 at 0.7780 0.2801 0.1577; neighbours 3 N at 1.55–2.43 Å, 4 O at 1.85–1.94 Å
Cr ×2 at 0.8468 0.6486 0.6955; neighbours 4 O at 1.58–1.98 Å, 1 N at 1.77 Å
Cr ×2 at 0.4725 0.9547 0.3582; neighbours 3 O at 1.58–1.80 Å, 2 N at 1.79–2.09 Å
N ×2 at 0.6391 0.2782 0.8903; neighbours 1 N at 1.10 Å
N ×2 at 0.0714 0.3486 0.0451; neighbours 1 N at 1.10 Å
N ×2 at 0.2263 0.4286 0.8894; neighbours 2 Cr at 1.56–2.43 Å
N ×2 at 0.8013 0.0922 0.1761; neighbours 2 Cr at 1.55–2.54 Å
N ×2 at 0.4879 0.2565 0.8793; neighbours 1 N at 1.10 Å, 1 Cr at 2.14 Å
N ×2 at 0.9701 0.3222 0.0828; neighbours 1 N at 1.10 Å, 1 Cr at 2.13 Å
N ×2 at 0.0201 0.3364 0.5844; neighbours 1 N at 1.10 Å
N ×2 at 0.5875 0.2337 0.3896; neighbours 1 N at 1.10 Å, 1 Cr at 2.09 Å
N ×2 at 0.4185 0.1283 0.5571; neighbours 1 O at 1.17 Å, 1 Cr at 1.79 Å
N ×2 at 0.0032 0.1867 0.3494; neighbours 1 O at 1.17 Å, 1 Cr at 1.77 Å
N ×2 at 0.9504 0.2832 0.5240; neighbours 1 N at 1.10 Å
N ×2 at 0.6297 0.3794 0.4071; neighbours 1 N at 1.10 Å
O ×2 at 0.2188 0.1160 0.9593; neighbours 1 O at 1.42 Å, 1 Cr at 1.84 Å
O ×2 at 0.5747 0.2050 0.0662; neighbours 1 O at 1.29 Å, 1 Cr at 1.94 Å
O ×2 at 0.0304 0.0883 0.9209; neighbours 1 O at 1.42 Å, 1 Cr at 1.83 Å
O ×2 at 0.5084 0.2176 0.1275; neighbours 1 O at 1.29 Å, 1 Cr at 1.94 Å
O ×2 at 0.1603 0.2202 0.7545; neighbours 1 O at 1.29 Å, 1 Cr at 1.94 Å
O ×2 at 0.9616 0.4407 0.2382; neighbours 1 O at 1.42 Å, 2 Cr at 1.90–1.98 Å
O ×2 at 0.0009 0.1820 0.7743; neighbours 1 O at 1.29 Å, 1 Cr at 1.93 Å
O ×2 at 0.7776 0.3897 0.2527; neighbours 1 O at 1.42 Å, 1 Cr at 1.85 Å
O ×2 at 0.7384 0.6345 0.7800; neighbours 1 O at 1.44 Å, 1 Cr at 1.83 Å
O ×2 at 0.5018 0.9685 0.2591; neighbours 1 O at 1.44 Å, 1 Cr at 1.80 Å
O ×2 at 0.7247 0.7848 0.7352; neighbours 1 O at 1.44 Å, 1 Cr at 1.80 Å
O ×2 at 0.4827 0.7907 0.2854; neighbours 1 O at 1.44 Å, 1 Cr at 1.80 Å
O ×2 at 0.9020 0.0567 0.3668; neighbours 1 N at 1.17 Å
O ×2 at 0.3137 0.1883 0.5172; neighbours 1 N at 1.17 Å
O ×2 at 0.7269 0.5047 0.6247; neighbours 1 Cr at 1.58 Å
O ×2 at 0.2729 0.9445 0.3728; neighbours 1 Cr at 1.58 Å
Volume 121.5 Å³ per formula unit, formation energy -0.232 eV/atom

---

### Ni7Fe5S16
Space group P1 (No. 1), 56 atoms in the conventional cell
Cell: a = 6.619 Å, b = 6.698 Å, c = 21.902 Å, α = 82.16 °, β = 81.70 °, γ = 60.66 °
Fe ×1 at 0.8426 0.8477 0.9677; neighbours 4 S at 2.17–2.20 Å
Fe ×1 at 0.3755 0.3714 0.8731; neighbours 6 S at 2.25–2.28 Å
Fe ×1 at 0.2558 0.2401 0.7432; neighbours 6 S at 2.23–2.33 Å
Fe ×1 at 0.1377 0.1253 0.6272; neighbours 6 S at 2.24–2.35 Å
Fe ×1 at 0.9963 0.9976 0.4989; neighbours 6 S at 2.25–2.29 Å
Fe ×1 at 0.6062 0.1252 0.6269; neighbours 6 S at 2.24–2.35 Å
Fe ×1 at 0.8774 0.8760 0.3774; neighbours 6 S at 2.25–2.29 Å
Fe ×1 at 0.7561 0.7455 0.2467; neighbours 6 S at 2.24–2.32 Å
Fe ×1 at 0.6341 0.6279 0.1289; neighbours 6 S at 2.25–2.33 Å
Fe ×1 at 0.1119 0.6284 0.1288; neighbours 6 S at 2.25–2.33 Å
Ni ×1 at 0.4985 0.5020 0.0013; neighbours 6 S at 2.28–2.31 Å
Ni ×1 at 0.5985 0.5846 0.7189; neighbours 4 S at 2.14–2.15 Å
Ni ×1 at 0.8785 0.3714 0.8733; neighbours 6 S at 2.28–2.30 Å
Ni ×1 at 0.3411 0.3472 0.4675; neighbours 4 S at 2.16 Å
Ni ×1 at 0.3760 0.8741 0.8730; neighbours 6 S at 2.28–2.31 Å
Ni ×1 at 0.9090 0.8964 0.7816; neighbours 4 S at 2.17–2.19 Å
Ni ×1 at 0.0980 0.0906 0.2214; neighbours 4 S at 2.15 Å
Ni ×1 at 0.1178 0.6358 0.6238; neighbours 6 S at 2.29 Å
Ni ×1 at 0.6554 0.6469 0.5319; neighbours 4 S at 2.16–2.20 Å
Ni ×1 at 0.3793 0.8732 0.3754; neighbours 6 S at 2.27–2.29 Å
Ni ×1 at 0.8755 0.3771 0.3750; neighbours 6 S at 2.28–2.30 Å
Ni ×1 at 0.4091 0.3998 0.2836; neighbours 4 S at 2.17 Å
Ni ×1 at 0.6194 0.1378 0.1260; neighbours 6 S at 2.28–2.31 Å
Ni ×1 at 0.1570 0.1520 0.0317; neighbours 4 S at 2.19–2.21 Å
S ×1 at 0.6780 0.6757 0.9347; neighbours 1 Fe at 2.17 Å, 3 Ni at 2.30 Å
S ×1 at 0.5607 0.5536 0.8183; neighbours 3 Ni at 2.15–2.29 Å, 1 Fe at 2.25 Å
S ×1 at 0.2110 0.6723 0.9340; neighbours 2 Fe at 2.19–2.28 Å, 2 Ni at 2.30 Å
S ×1 at 0.6733 0.2114 0.9347; neighbours 2 Fe at 2.19–2.27 Å, 2 Ni at 2.30 Å
S ×1 at 0.4228 0.4311 0.6841; neighbours 2 Ni at 2.15–2.29 Å, 2 Fe at 2.25 Å
S ×1 at 0.0817 0.5299 0.8116; neighbours 2 Ni at 2.19–2.29 Å, 2 Fe at 2.25–2.33 Å
S ×1 at 0.5379 0.0753 0.8118; neighbours 2 Ni at 2.18–2.29 Å, 2 Fe at 2.26–2.30 Å
S ×1 at 0.3044 0.3184 0.5676; neighbours 2 Ni at 2.16–2.29 Å, 2 Fe at 2.26 Å
S ×1 at 0.1931 0.1876 0.9298; neighbours 3 Ni at 2.20–2.28 Å, 1 Fe at 2.26 Å
S ×1 at 0.9587 0.4316 0.6837; neighbours 2 Ni at 2.15–2.29 Å, 2 Fe at 2.24 Å
S ×1 at 0.4361 0.9392 0.6860; neighbours 1 Ni at 2.14 Å, 3 Fe at 2.23 Å
S ×1 at 0.0764 0.0706 0.8115; neighbours 3 Ni at 2.17–2.29 Å, 1 Fe at 2.30 Å
S ×1 at 0.1754 0.1754 0.4361; neighbours 3 Ni at 2.16–2.29 Å, 1 Fe at 2.28 Å
S ×1 at 0.8234 0.2830 0.5660; neighbours 1 Ni at 2.20 Å, 3 Fe at 2.29–2.35 Å
S ×1 at 0.2874 0.8302 0.5638; neighbours 2 Ni at 2.18–2.29 Å, 2 Fe at 2.29 Å
S ×1 at 0.9333 0.9501 0.6809; neighbours 2 Ni at 2.18–2.29 Å, 2 Fe at 2.30 Å
S ×1 at 0.0612 0.0573 0.3207; neighbours 3 Ni at 2.15–2.28 Å, 1 Fe at 2.26 Å
S ×1 at 0.7074 0.1802 0.4356; neighbours 2 Ni at 2.16–2.30 Å, 2 Fe at 2.26 Å
S ×1 at 0.1799 0.7083 0.4358; neighbours 2 Ni at 2.17–2.29 Å, 2 Fe at 2.25 Å
S ×1 at 0.8131 0.8293 0.5632; neighbours 2 Ni at 2.18–2.29 Å, 2 Fe at 2.27–2.30 Å
S ×1 at 0.9243 0.9345 0.1862; neighbours 2 Ni at 2.16–2.29 Å, 2 Fe at 2.26 Å
S ×1 at 0.5814 0.0352 0.3145; neighbours 2 Ni at 2.18–2.29 Å, 2 Fe at 2.28–2.32 Å
S ×1 at 0.0395 0.5782 0.3144; neighbours 2 Ni at 2.18–2.30 Å, 2 Fe at 2.29 Å
S ×1 at 0.4595 0.9346 0.1859; neighbours 2 Ni at 2.16–2.28 Å, 2 Fe at 2.25 Å
S ×1 at 0.6941 0.6898 0.4320; neighbours 3 Ni at 2.16–2.28 Å, 1 Fe at 2.26 Å
S ×1 at 0.8068 0.8186 0.0694; neighbours 3 Fe at 2.20–2.28 Å, 1 Ni at 2.31 Å
S ×1 at 0.9352 0.4464 0.1877; neighbours 1 Ni at 2.15 Å, 3 Fe at 2.24 Å
S ×1 at 0.5766 0.5740 0.3136; neighbours 3 Ni at 2.17–2.28 Å, 1 Fe at 2.29 Å
S ×1 at 0.3225 0.7887 0.0680; neighbours 2 Ni at 2.21–2.29 Å, 2 Fe at 2.33 Å
S ×1 at 0.7896 0.3313 0.0663; neighbours 3 Ni at 2.19–2.29 Å, 1 Fe at 2.28 Å
S ×1 at 0.4339 0.4527 0.1831; neighbours 2 Ni at 2.18–2.29 Å, 2 Fe at 2.29 Å
S ×1 at 0.3144 0.3314 0.0658; neighbours 3 Ni at 2.19–2.29 Å, 1 Fe at 2.29 Å
Volume 417.6 Å³ per formula unit, formation energy -0.478 eV/atom

---

### NaTiNbSi2SO12
Space group Cc (No. 9), 72 atoms in the conventional cell
Cell: a = 15.085 Å, b = 8.677 Å, c = 8.971 Å, β = 125.33 °
Na ×4 at 0.2450 0.2392 0.5075; neighbours 6 O at 2.32–2.62 Å
Ti ×4 at 0.3972 0.2278 0.9284; neighbours 6 O at 1.79–2.23 Å
Nb ×4 at 0.1127 0.2471 0.0736; neighbours 6 O at 1.87–2.06 Å
Si ×4 at 1.0000 0.4586 0.2462; neighbours 4 O at 1.61–1.63 Å
Si ×4 at 0.1445 0.8863 0.2482; neighbours 4 O at 1.60–1.64 Å
S ×4 at 0.3576 0.3969 0.2487; neighbours 4 O at 1.44–1.50 Å
O ×4 at 0.9250 0.5570 0.0602; neighbours 1 Si at 1.62 Å, 1 Ti at 1.79 Å
O ×4 at 0.0289 0.8263 0.0770; neighbours 1 Si at 1.60 Å, 1 Ti at 1.84 Å
O ×4 at 0.8501 0.8500 0.0877; neighbours 1 S at 1.44 Å, 1 Ti at 2.20 Å
O ×4 at 0.5651 0.9235 0.9193; neighbours 1 Si at 1.63 Å, 1 Nb at 1.90 Å
O ×4 at 0.4577 0.6583 0.9194; neighbours 1 S at 1.48 Å, 1 Nb at 2.06 Å
O ×4 at 0.6500 0.6423 0.9345; neighbours 1 Si at 1.64 Å, 1 Nb at 1.87 Å
O ×4 at 0.4183 0.1500 0.7599; neighbours 1 Si at 1.61 Å, 1 Ti at 1.84 Å, 1 Na at 2.39 Å
O ×4 at 0.3476 0.4376 0.7527; neighbours 1 S at 1.45 Å, 1 Ti at 2.23 Å, 1 Na at 2.50 Å
O ×4 at 0.2426 0.1992 0.7613; neighbours 1 Si at 1.60 Å, 1 Ti at 1.92 Å, 1 Na at 2.32 Å
O ×4 at 0.0859 0.3548 0.2381; neighbours 1 Si at 1.61 Å, 1 Nb at 1.98 Å, 1 Na at 2.43 Å
O ×4 at 0.1524 0.0729 0.2346; neighbours 1 Si at 1.63 Å, 1 Nb at 1.93 Å, 1 Na at 2.46 Å
O ×4 at 0.2693 0.3229 0.2527; neighbours 1 S at 1.50 Å, 1 Nb at 2.05 Å, 1 Na at 2.62 Å
Volume 239.5 Å³ per formula unit, formation energy -2.665 eV/atom

---

### Sr2DyWO6
Space group Fm-3m (No. 225), 40 atoms in the conventional cell
Cell: a = 8.273 Å
Sr ×8 at 0.2500 0.2500 0.7500; neighbours 12 O at 2.93 Å
Dy ×4 at 0.0000 0.0000 0.5000; neighbours 6 O at 2.19 Å
W ×4 at 0.0000 0.0000 0.0000; neighbours 6 O at 1.95 Å
O ×24 at 0.2645 0.0000 0.5000; neighbours 1 W at 1.95 Å, 1 Dy at 2.19 Å, 4 Sr at 2.93 Å
Volume 141.6 Å³ per formula unit, formation energy -3.059 eV/atom
Same arrangement of atoms: Rb2AgTaBr6, Ba2YbTaO6, Cs2NaAlCl6, Ba2TbCeO6

---

### Li4Cu3NiP4O16
Space group Pm (No. 6), 28 atoms in the conventional cell
Cell: a = 4.665 Å, b = 6.010 Å, c = 9.803 Å, β = 90.78 °
Li ×2 at 0.9948 0.7511 0.0040; neighbours 6 O at 2.06–2.18 Å
Li ×2 at 0.5051 0.2452 0.4993; neighbours 6 O at 2.06–2.22 Å
Cu ×1 at 0.0541 0.5000 0.2864; neighbours 6 O at 1.94–2.33 Å
Cu ×1 at 0.4471 0.5000 0.7825; neighbours 6 O at 1.92–2.33 Å
Cu ×1 at 0.5515 0.0000 0.2151; neighbours 6 O at 1.95–2.30 Å
Ni ×1 at 0.9777 0.0000 0.7222; neighbours 6 O at 2.00–2.13 Å
P ×1 at 0.0852 0.0000 0.4031; neighbours 4 O at 1.53 Å
P ×1 at 0.4178 0.0000 0.9061; neighbours 4 O at 1.52–1.55 Å
P ×1 at 0.5755 0.5000 0.0954; neighbours 4 O at 1.53–1.55 Å
P ×1 at 0.9179 0.5000 0.5957; neighbours 4 O at 1.53 Å
O ×1 at 0.2031 0.0000 0.5505; neighbours 1 P at 1.54 Å, 1 Ni at 2.00 Å, 2 Li at 2.10 Å
O ×2 at 0.2195 0.7960 0.3337; neighbours 1 P at 1.54 Å, 2 Cu at 1.99–2.30 Å, 1 Li at 2.10 Å
O ×1 at 0.2464 0.5000 0.6049; neighbours 1 P at 1.53 Å, 1 Cu at 1.97 Å, 2 Li at 2.22 Å
O ×1 at 0.2476 0.5000 0.1038; neighbours 1 P at 1.53 Å, 1 Cu at 2.02 Å, 2 Li at 2.14 Å
O ×2 at 0.2730 0.7988 0.8342; neighbours 1 P at 1.55 Å, 1 Cu at 2.04 Å, 1 Ni at 2.13 Å, 1 Li at 2.14 Å
O ×1 at 0.3052 0.0000 0.0534; neighbours 1 P at 1.54 Å, 1 Cu at 1.95 Å, 2 Li at 2.13 Å
O ×1 at 0.6797 0.5000 0.9461; neighbours 1 P at 1.55 Å, 1 Cu at 1.92 Å, 2 Li at 2.18 Å
O ×2 at 0.7157 0.2959 0.1628; neighbours 1 P at 1.54 Å, 2 Cu at 2.01–2.33 Å, 1 Li at 2.06 Å
O ×1 at 0.7430 0.0000 0.9017; neighbours 1 P at 1.52 Å, 1 Ni at 2.09 Å, 2 Li at 2.14 Å
O ×1 at 0.7567 0.0000 0.3948; neighbours 1 P at 1.53 Å, 1 Cu at 1.99 Å, 2 Li at 2.15 Å
O ×2 at 0.7819 0.2934 0.6623; neighbours 1 P at 1.54 Å, 1 Li at 2.06 Å, 1 Ni at 2.07 Å, 1 Cu at 2.33 Å
O ×1 at 0.8115 0.5000 0.4457; neighbours 1 P at 1.55 Å, 1 Cu at 1.94 Å, 2 Li at 2.16 Å
Volume 274.8 Å³ per formula unit, formation energy -2.179 eV/atom

---

### B2S2O9
Space group C2 (No. 5), 26 atoms in the conventional cell
Cell: a = 7.738 Å, b = 4.146 Å, c = 8.557 Å, β = 94.91 °
B ×4 at 0.9985 0.1787 0.1447; neighbours 4 O at 1.38–1.51 Å
S ×4 at 0.8323 0.6776 0.2675; neighbours 4 O at 1.40–1.51 Å
O ×4 at 0.8308 0.5312 0.4146; neighbours 1 S at 1.40 Å
O ×4 at 0.6667 0.8385 0.2052; neighbours 1 S at 1.50 Å, 1 B at 1.51 Å
O ×4 at 0.8688 0.4464 0.1380; neighbours 1 B at 1.49 Å, 1 S at 1.51 Å
O ×4 at 0.9635 0.9440 0.2706; neighbours 1 B at 1.49 Å, 1 S at 1.50 Å
O ×2 at 0.5000 0.5341 0.0000; neighbours 2 B at 1.38 Å
Volume 136.8 Å³ per formula unit, formation energy -1.855 eV/atom

---

### Na4Ga3H4BGe3O12
Space group P-43n (No. 218), 54 atoms in the conventional cell
Cell: a = 9.065 Å
Na ×8 at 0.3324 0.6676 0.3324; neighbours 3 O at 2.28 Å, 1 B at 2.63 Å
Ga ×6 at 0.0000 0.5000 0.2500; neighbours 4 O at 1.83 Å
Ge ×6 at 0.5000 0.0000 0.2500; neighbours 4 O at 1.74 Å
B ×2 at 0.5000 0.5000 0.5000; neighbours 4 H at 1.22 Å, 4 Na at 2.63 Å
H ×8 at 0.0779 0.9221 0.0779; neighbours 1 B at 1.22 Å
O ×24 at 0.0834 0.6452 0.3622; neighbours 1 Ge at 1.74 Å, 1 Ga at 1.83 Å, 1 Na at 2.28 Å
Volume 372.5 Å³ per formula unit, formation energy -1.778 eV/atom
Same arrangement of atoms: Na4Al3H4BSi3O12


Relaxed crystal structures (±0.05 eV per atom)

Ca2CoSi2O7
Space group P-42_1m (No. 113), 24 atoms in the conventional cell
Cell: a = 7.809 Å, c = 4.986 Å
Ca ×4 at 0.1682 0.3318 0.0023; neighbours 8 O at 2.39–2.72 Å
Co ×2 at 0.5000 0.5000 0.5000; neighbours 4 O at 1.94 Å
Si ×4 at 0.8596 0.3596 0.5689; neighbours 4 O at 1.59–1.66 Å
O ×2 at 0.5000 0.0000 0.3139; neighbours 2 Si at 1.66 Å, 2 Ca at 2.44 Å
O ×4 at 0.8583 0.3583 0.2493; neighbours 1 Si at 1.59 Å, 3 Ca at 2.45–2.72 Å
O ×8 at 0.6865 0.4185 0.7232; neighbours 1 Si at 1.62 Å, 1 Co at 1.94 Å, 2 Ca at 2.39–2.65 Å
Volume 152.0 Å³ per formula unit, formation energy -36.40 eV per formula unit
Same arrangement of atoms: Ca2BeSi2O7, Ca2ZnGe2O7, Ba2CoGe2O7, Eu2MnSi2O7

Na2LiAu3
Space group P6_3/mmc (No. 194), 12 atoms in the conventional cell
Cell: a = 5.505 Å, c = 8.589 Å
Na ×4 at 0.6667 0.3333 0.0685; neighbours 4 Na at 3.12–3.39 Å, 9 Au at 3.16 Å, 3 Li at 3.23 Å
Li ×2 at 0.0000 0.0000 0.0000; neighbours 6 Au at 2.68 Å, 6 Na at 3.23 Å
Au ×6 at 0.8322 0.6644 0.7500; neighbours 2 Li at 2.68 Å, 4 Au at 2.73–2.77 Å, 6 Na at 3.16 Å
Volume 112.7 Å³ per formula unit, formation energy -1.84 eV per formula unit
Same arrangement of atoms: Sc2Co3Si, Ca2Mg3Si, Mn2Cu3Ga, Ca2MgAg3

PrRe2
Space group Fd-3m (No. 227), 24 atoms in the conventional cell, origin choice 2
Cell: a = 7.734 Å
Pr ×8 at 0.3750 0.8750 0.3750; neighbours 12 Re at 3.21 Å, 4 Pr at 3.35 Å
Re ×16 at 0.2500 0.7500 0.0000; neighbours 6 Re at 2.73 Å, 6 Pr at 3.21 Å
Volume 57.8 Å³ per formula unit, formation energy 0.11 eV per formula unit
Same arrangement of atoms: Cr2Co, LaAl2, Be2Ag, TmAl2